Average voltages against Li, lowest structures at 0 K (calculated, from a machine-learned potential, ±0.3 V)

| composition without Li | step | Li per unit of it | voltage against Li metal (V) |
| --- | --- | --- | --- |
| LaVO4 | LaVO4 to LiLa8V8O32 | 0 to 0.12 | 0.94 |

---

Average voltages against Li, lowest structures at 0 K (±0.16 V)

La4TiNb7O28: step Li5La4TiNb7O28 to Li8La4TiNb7O28; Li per unit of it 5 to 8; voltage against Li metal 1.94 V.

---

Average voltages against Li, lowest structures at 0 K (±0.2 V)

| composition without Li | step | Li per unit of it | voltage against Li metal (V) |
| --- | --- | --- | --- |
| MgNi7O16 | Li6MgNi7O16 to Li7MgNi7O16 | 6 to 7 | 4.10 |

---

Average voltages against Li, lowest structures at 0 K (±0.15 V)

| composition without Li | step | Li per unit of it | voltage against Li metal (V) |
| --- | --- | --- | --- |
| MgNi12O26 | Li9MgNi12O26 to Li13MgNi12O26 | 9 to 13 | 3.64 |

---

Average voltages against Li, lowest structures at 0 K (±0.2 V)

composition without Li  step                        Li per unit of it  voltage against Li metal (V)
MnCPO7                  Li3Mn2C2P2O14 to Li2MnCPO7  1.5 to 2           4.50
MnCPO7                  Li2MnCPO7 to Li5Mn2C2P2O14  2 to 2.5           3.40
MnCrO4                  LiMnCrO4 to Li2MnCrO4       1 to 2             2.74

---

composition without Li,step,Li per unit of it,voltage against Li metal (V),± (V)
MnCrP2O8,MnCrP2O8 to Li2MnCrP2O8,0 to 2,3.31,0.13
MnCrTi3P6O24,MnCrTi3P6O24 to LiMnCrTi3P6O24,0 to 1,5.34,0.3